Crystal structures (calculated, ±0.05 eV per atom)

NiTiO3
Space group R-3 (No. 148), 30 atoms in the conventional cell
Cell: a = 5.015 Å, c = 13.707 Å
Ti ×6 at 0.3333 0.6667 0.5228; neighbours 6 O at 1.86–2.09 Å
Ni ×6 at 0.0000 0.0000 0.3505; neighbours 6 O at 2.04–2.09 Å
O ×18 at 0.3489 0.9809 0.4198; neighbours 2 Ti at 1.86–2.09 Å, 2 Ni at 2.04–2.09 Å
Volume 49.8 Å³ per formula unit, formation energy -12.46 eV per formula unit

---

Na2LiInF6
Space group Fm-3m (No. 225), 40 atoms in the conventional cell
Cell: a = 7.976 Å
Na ×8 at 0.2500 0.7500 0.2500; neighbours 12 F at 2.82 Å
Li ×4 at 0.0000 0.5000 0.5000; neighbours 6 F at 1.95 Å
In ×4 at 0.0000 0.5000 0.0000; neighbours 6 F at 2.04 Å
F ×24 at 0.0000 0.0000 0.7553; neighbours 1 Li at 1.95 Å, 1 In at 2.04 Å, 4 Na at 2.82 Å
Volume 126.9 Å³ per formula unit, formation energy -28.76 eV per formula unit

---

HfSi2O2
Space group I-42d (No. 122), 40 atoms in the conventional cell
Cell: a = 6.281 Å, c = 16.631 Å
Hf ×8 at 0.9074 0.7500 0.6250; neighbours 2 O at 1.97 Å
Si ×16 at 0.0994 0.1617 0.8332; neighbours 1 O at 1.64 Å, 2 Si at 2.35–2.38 Å
O ×16 at 0.1623 0.1777 0.7374; neighbours 1 Si at 1.64 Å, 1 Hf at 1.97 Å
Volume 82.0 Å³ per formula unit, formation energy -7.84 eV per formula unit

---

MgAl10O16
Space group R3m (No. 160), 81 atoms in the conventional cell
Cell: a = 5.640 Å, c = 27.019 Å
Mg ×3 at 0.0000 0.0000 0.8098; neighbours 4 O at 1.91–1.96 Å
Al ×3 at 0.3333 0.6667 0.9767; neighbours 4 O at 1.74–1.77 Å
Al ×9 at 0.8387 0.1613 0.9206; neighbours 6 O at 1.83–2.01 Å
Al ×3 at 0.3333 0.6667 0.8559; neighbours 4 O at 1.80–1.83 Å
Al ×9 at 0.0026 0.5013 0.7469; neighbours 6 O at 1.84–1.98 Å
Al ×3 at 0.6667 0.3333 0.8313; neighbours 6 O at 1.84–1.93 Å
Al ×3 at 0.0000 0.0000 0.6914; neighbours 4 O at 1.75–1.86 Å
O ×9 at 0.9750 0.4875 0.8759; neighbours 4 Al at 1.83–2.01 Å
O ×9 at 0.6651 0.8326 0.9531; neighbours 3 Al at 1.74–1.83 Å
O ×3 at 0.6667 0.3333 0.7090; neighbours 4 Al at 1.77–1.93 Å
O ×9 at 0.8130 0.1870 0.7886; neighbours 3 Al at 1.84–1.91 Å, 1 Mg at 1.91 Å
O ×3 at 0.0000 0.0000 0.8825; neighbours 3 Al at 1.88 Å, 1 Mg at 1.96 Å
O ×3 at 0.6667 0.3333 0.9560; neighbours 4 Al at 1.86–1.93 Å
O ×9 at 0.1680 0.8320 0.7141; neighbours 3 Al at 1.75–1.84 Å
O ×3 at 0.3333 0.6667 0.7893; neighbours 4 Al at 1.80–1.98 Å
Volume 248.1 Å³ per formula unit, formation energy -92.93 eV per formula unit

---

Na10In7NbP12O48
Space group P1 (No. 1), 234 atoms in the conventional cell
Cell: a = 8.918 Å, b = 15.423 Å, c = 21.894 Å, α = 90.02 °, β = 90.02 °, γ = 90.02 °
Na: neighbours 6 to 9 O at 2.31–3.05 Å
Nb: neighbours 6 O at 1.92–2.00 Å
In: neighbours 6 O at 2.04–2.22 Å
P: neighbours 4 O at 1.49–1.58 Å
O: neighbours 1 P at 1.49–1.58 Å, 0 to 1 Nb at 1.92–2.00 Å, 0 to 1 In at 2.04–2.22 Å, 0 to 3 Na at 2.31–3.05 Å
Volume 1003.9 Å³ per formula unit, formation energy -192.73 eV per formula unit

---

MgCo2Pb2La2Sb2O12
Space group P1 (No. 1), 21 atoms in the conventional cell
Cell: a = 5.892 Å, b = 7.071 Å, c = 7.193 Å, α = 90.74 °, β = 92.45 °, γ = 96.72 °
La ×1 at 0.5243 0.6116 0.2332; neighbours 7 O at 2.43–2.79 Å, 1 Sb at 3.27 Å
La ×1 at 0.0287 0.8910 0.7861; neighbours 8 O at 2.43–2.79 Å, 1 Sb at 3.28 Å
Mg ×1 at 0.7847 0.2820 0.7316; neighbours 5 O at 1.96–2.33 Å
Co ×1 at 0.0179 0.5521 0.4898; neighbours 4 O at 1.93–2.55 Å
Co ×1 at 0.5456 0.0697 0.0321; neighbours 3 O at 1.87–2.09 Å
Sb ×1 at 0.9888 0.4938 0.0185; neighbours 6 O at 1.94–2.13 Å, 1 La at 3.28 Å
Sb ×1 at 0.5154 0.9800 0.5121; neighbours 6 O at 1.97–2.03 Å, 1 La at 3.27 Å
Pb ×1 at 0.3559 0.4379 0.7089; neighbours 6 O at 2.33–3.02 Å
Pb ×1 at 0.9953 0.0695 0.2862; neighbours 6 O at 2.36–2.89 Å
O ×1 at 0.6433 0.0208 0.7776; neighbours 1 Mg at 1.97 Å, 1 Co at 1.98 Å, 1 Sb at 2.03 Å, 1 La at 2.55 Å
O ×1 at 0.1243 0.4471 0.2648; neighbours 1 Co at 1.93 Å, 1 Sb at 1.96 Å, 1 La at 2.52 Å, 1 Pb at 2.70 Å
O ×1 at 0.4377 0.9395 0.2416; neighbours 1 Co at 1.87 Å, 1 Sb at 1.99 Å, 1 La at 2.43 Å, 1 Pb at 2.89 Å
O ×1 at 0.8937 0.5559 0.7383; neighbours 1 Co at 1.96 Å, 1 Mg at 1.97 Å, 1 Sb at 2.13 Å, 1 La at 2.43 Å, 1 Pb at 2.95 Å
O ×1 at 0.2358 0.0978 0.5583; neighbours 1 Sb at 1.97 Å, 2 Pb at 2.36–2.63 Å, 1 La at 2.48 Å
O ×1 at 0.6773 0.3576 0.0297; neighbours 1 Sb at 1.98 Å, 1 Co at 2.09 Å, 1 Mg at 2.33 Å, 1 La at 2.57 Å, 1 Pb at 3.02 Å
O ×1 at 0.7879 0.8357 0.4745; neighbours 1 Sb at 2.03 Å, 1 Pb at 2.41 Å, 1 Co at 2.55 Å, 2 La at 2.60–2.66 Å
O ×1 at 0.2824 0.6373 0.9549; neighbours 1 Sb at 1.97 Å, 1 Pb at 2.33 Å, 2 La at 2.43–2.73 Å
O ×1 at 0.3259 0.7365 0.5510; neighbours 1 Sb at 1.97 Å, 1 Co at 2.13 Å, 1 Pb at 2.43 Å, 2 La at 2.79 Å
O ×1 at 0.8701 0.7312 0.0787; neighbours 1 Sb at 1.94 Å, 2 La at 2.43–2.56 Å, 1 Pb at 2.81 Å
O ×1 at 0.7127 0.2211 0.4669; neighbours 1 Mg at 1.96 Å, 1 Sb at 1.99 Å, 1 Pb at 2.49 Å
O ×1 at 0.0738 0.2612 0.8900; neighbours 1 Sb at 2.00 Å, 1 Mg at 2.03 Å, 1 Pb at 2.40 Å, 1 La at 2.69 Å
Volume 297.3 Å³ per formula unit, formation energy -39.98 eV per formula unit

---

FeRh2Cd
Space group C2/m (No. 12), 8 atoms in the conventional cell
Cell: a = 8.802 Å, b = 2.785 Å, c = 4.864 Å, β = 101.61 °
Cd ×2 at 0.5000 0.0000 0.5000; neighbours 6 Rh at 2.71–2.76 Å, 2 Cd at 2.78 Å, 4 Fe at 2.80 Å
Fe ×2 at 0.0000 0.0000 0.0000; neighbours 6 Rh at 2.60–2.73 Å, 2 Fe at 2.78 Å, 4 Cd at 2.80 Å
Rh ×4 at 0.2412 0.5000 0.2306; neighbours 3 Fe at 2.60–2.73 Å, 6 Rh at 2.67–2.94 Å, 3 Cd at 2.71–2.76 Å
Volume 58.4 Å³ per formula unit, formation energy 0.07 eV per formula unit

---

LiTiP2O7
Space group P2_1/c (No. 14), 44 atoms in the conventional cell
Cell: a = 6.685 Å, b = 8.149 Å, c = 9.336 Å, β = 106.60 °
Li ×4 at 0.2163 0.1091 0.5585; neighbours 4 O at 2.01–2.35 Å
Ti ×4 at 0.2797 0.7748 0.9964; neighbours 6 O at 1.94–2.16 Å
P ×4 at 0.0479 0.5333 0.7142; neighbours 4 O at 1.50–1.61 Å
P ×4 at 0.5412 0.9145 0.7932; neighbours 4 O at 1.49–1.60 Å
O ×4 at 0.0710 0.5878 0.8750; neighbours 1 P at 1.53 Å, 1 Ti at 2.16 Å, 2 Li at 2.19–2.35 Å
O ×4 at 0.1486 0.9344 0.8445; neighbours 1 P at 1.50 Å, 1 Ti at 1.94 Å
O ×4 at 0.0651 0.6717 0.6109; neighbours 1 P at 1.51 Å, 1 Ti at 2.07 Å
O ×4 at 0.2277 0.3991 0.7238; neighbours 2 P at 1.60 Å
O ×4 at 0.5192 0.7662 0.8857; neighbours 1 P at 1.52 Å, 1 Li at 2.12 Å, 1 Ti at 2.14 Å
O ×4 at 0.3962 0.9118 0.6333; neighbours 1 P at 1.53 Å, 1 Ti at 2.00 Å, 1 Li at 2.01 Å
O ×4 at 0.5252 0.0759 0.8653; neighbours 1 P at 1.49 Å, 1 Ti at 1.97 Å
Volume 121.8 Å³ per formula unit, formation energy -30.04 eV per formula unit

Crystal structure (±5 kJ/mol per atom)

CePtSi
Space group I4_1md (No. 109), 12 atoms in the conventional cell
Cell: a = 4.167 Å, c = 14.493 Å
Ce ×4 at 0.5000 0.5000 0.2501
Si ×4 at 0.0000 0.0000 0.3315
Pt ×4 at 0.0000 0.0000 0.1644
Volume 62.9 Å³ per formula unit, formation energy -339 kJ/mol
Same arrangement of atoms: LaPtSi, LaIrP, CeSiGe, NdNiSi